# Relaxed crystal structures (calculated, ±0.05 eV per atom)

Dy5Pd2In4
Space group Pbam (No. 55), 22 atoms in the conventional cell
Cell: a = 7.967 Å, b = 18.052 Å, c = 3.592 Å
Dy ×2 at 0.5000 0.0000 0.5000
Dy ×4 at 0.7425 0.7804 0.5000
Dy ×4 at 0.6223 0.5811 0.5000
In ×4 at 0.7082 0.4305 0.0000
In ×4 at 0.5741 0.1504 0.0000
Pd ×4 at 0.5267 0.6954 0.0000
Volume 258.3 Å³ per formula unit, formation energy −8.85 eV per formula unit

---

DyPd2In
Space group Fm-3m (No. 225), 16 atoms in the conventional cell
Cell: a = 6.675 Å
Dy ×4 at 0.0000 0.0000 0.0000
In ×4 at 0.0000 0.5000 0.0000
Pd ×8 at 0.2500 0.2500 0.7500
Volume 74.4 Å³ per formula unit, formation energy −3.70 eV per formula unit
Same arrangement of atoms: ErThTc2, GdYRu2, PmCu2Al, LuThRu2

---

PmDyIn2
Space group Fm-3m (No. 225), 16 atoms in the conventional cell
Cell: a = 7.512 Å
Pm ×4 at 0.5000 0.5000 0.0000
Dy ×4 at 0.5000 0.5000 0.5000
In ×8 at 0.2500 0.2500 0.2500
Volume 106.0 Å³ per formula unit, formation energy −2.41 eV per formula unit
Same arrangement of atoms: PrErIn2, MgPrHg2, Mg2LaCe, MgEuZn2

---

PrDyIn2
Space group Fm-3m (No. 225), 16 atoms in the conventional cell
Cell: a = 7.554 Å
Pr ×4 at 0.0000 0.5000 0.0000
Dy ×4 at 0.0000 0.0000 0.0000
In ×8 at 0.7500 0.2500 0.2500
Volume 107.8 Å³ per formula unit, formation energy −2.42 eV per formula unit
Same arrangement of atoms: MgYZn2, Be2MnPt, TbErIn2

---

Dy2Pt7In16
Space group Cmmm (No. 65), 50 atoms in the conventional cell
Cell: a = 12.034 Å, b = 19.866 Å, c = 4.368 Å
Dy ×4 at 0.1721 0.0000 0.5000
In ×4 at 0.3684 0.0000 0.0000
In ×8 at 0.3705 0.8867 0.5000
In ×8 at 0.3650 0.7765 0.0000
In ×8 at 0.3754 0.6628 0.5000
In ×4 at 0.5000 0.4269 0.0000
Pt ×2 at 0.5000 0.0000 0.5000
Pt ×4 at 0.5000 0.7753 0.5000
Pt ×8 at 0.2245 0.8908 0.0000
Volume 522.2 Å³ per formula unit, formation energy −15.62 eV per formula unit

---

DyPt2In
Space group P6_3/mmc (No. 194), 8 atoms in the conventional cell
Cell: a = 4.748 Å, c = 8.121 Å
Dy ×2 at 0.0000 0.0000 0.5000
In ×2 at 0.6667 0.3333 0.7500
Pt ×4 at 0.6667 0.3333 0.0883
Volume 79.3 Å³ per formula unit, formation energy −3.48 eV per formula unit
Same arrangement of atoms: UPt2In, UCu2Sn

---

DyPt4In4
Space group P6_3/mmc (No. 194), 18 atoms in the conventional cell
Cell: a = 4.521 Å, c = 19.771 Å
Dy ×2 at 0.6667 0.3333 0.7500
In ×4 at 0.6667 0.3333 0.4585
In ×4 at 0.0000 0.0000 0.8581
Pt ×4 at 0.6667 0.3333 0.9044
Pt ×4 at 0.6667 0.3333 0.3209
Volume 175.0 Å³ per formula unit, formation energy −7.06 eV per formula unit

---

DyRh2In
Space group Fm-3m (No. 225), 16 atoms in the conventional cell
Cell: a = 6.541 Å
Dy ×4 at 0.5000 0.0000 0.0000
In ×4 at 0.5000 0.0000 0.5000
Rh ×8 at 0.2500 0.2500 0.2500
Volume 70.0 Å³ per formula unit, formation energy −3.33 eV per formula unit
Same arrangement of atoms: LaDyRu2, TbAg2Al, GdLuRh2